# Ti3Z, Z = Al, Ga and In, space group Fm-3m (No. 225) (computed, ±5 kJ/mol per atom)

compound	a (Å)	energy of formation (kJ/mol)
Ti3Al	6.442	-53
Ti3Ga	6.395	-72
Ti3In	6.599	-30


# Ti4XBi2, X = Cr, Mn, Fe, Co and Ni, space group I4/mcm (No. 140)

| compound | a (Å) | c (Å) | volume per formula unit (Å³) | shortest distance from X (Å) | formation energy (kJ/mol) |
| --- | --- | --- | --- | --- | --- |
| Ti4CrBi2 | 10.460 | 5.029 | 137.6 | 2.51 | −164 |
| Ti4MnBi2 | 10.452 | 4.955 | 135.3 | 2.48 | −206 |
| Ti4FeBi2 | 10.450 | 4.905 | 133.9 | 2.45 | −211 |
| Ti4CoBi2 | 10.467 | 4.862 | 133.2 | 2.43 | −233 |
| Ti4NiBi2 | 10.526 | 4.801 | 133.0 | 2.40 | −222 |


# TiG2In, G = Fe, Co, Ni and Cu, space group Fm-3m (No. 225) (±0.05 eV per atom)

TiFe2In: a 6.077 Å; volume per formula unit 56.1 Å³; shortest distance from G 2.63 Å; formation energy from the elements -0.39 eV per formula unit. TiCo2In: a 6.044 Å; volume per formula unit 55.2 Å³; shortest distance from G 2.62 Å; formation energy from the elements -1.36 eV per formula unit. TiNi2In: a 6.064 Å; volume per formula unit 55.8 Å³; shortest distance from G 2.63 Å; formation energy from the elements -1.75 eV per formula unit. TiCu2In: a 6.185 Å; volume per formula unit 59.2 Å³; shortest distance from G 2.68 Å; formation energy from the elements -0.83 eV per formula unit.